## Solid-state reactions, energies at 0 K (computed)

2 NaBr + SrSe → Na2Se + SrBr2   92 ± 17 kJ/mol
3 Rb2S + Sc2Se3 → 3 Rb2Se + Sc2S3   -151 ± 40 kJ/mol
4 AlI3 + 3 ZrTe2 → 2 Al2Te3 + 3 ZrI4   62 ± 70 kJ/mol
3 Na2O + 2 GaBr3 → 6 NaBr + Ga2O3   -1241 ± 30 kJ/mol